Relaxed crystal structures (calculated, ±0.03 eV per atom)

Sr5Ti8O21
Space group P1 (No. 1), 136 atoms in the conventional cell
Cell: a = 5.560 Å, b = 15.633 Å, c = 31.644 Å, α = 90.00 °, β = 89.22 °, γ = 89.93 °
Sr: neighbours 11 to 12 O at 2.53–3.32 Å
Ti: neighbours 4 to 6 O at 1.79–2.24 Å, 0 to 1 Ti at 2.79 Å
O: neighbours 2 Ti at 1.79–2.24 Å, 0 to 4 Sr at 2.53–3.32 Å
Volume 687.5 Å³ per formula unit, formation energy -113.59 eV per formula unit

SrTi2O5
Space group Cm (No. 8), 64 atoms in the conventional cell
Cell: a = 7.740 Å, b = 15.790 Å, c = 7.289 Å, β = 90.49 °
Sr ×4; neighbours 9 O at 2.48–3.14 Å
Sr ×4; neighbours 9 O at 2.49–2.97 Å
Ti ×2; neighbours 5 O at 1.83–2.05 Å
Ti ×4; neighbours 6 O at 1.81–2.17 Å, 1 Ti at 2.90 Å
Ti ×2; neighbours 6 O at 1.76–2.27 Å
Ti ×2; neighbours 6 O at 1.75–2.02 Å
Ti ×4; neighbours 5 O at 1.71–2.18 Å, 1 Ti at 2.90 Å
Ti ×2; neighbours 5 O at 1.83–2.05 Å
O ×4; neighbours 1 Ti at 1.91 Å, 4 Sr at 2.52–2.85 Å
O ×4; neighbours 2 Ti at 1.86–1.94 Å, 2 Sr at 2.57–2.59 Å
O ×4; neighbours 2 Ti at 1.81–2.07 Å, 2 Sr at 2.55 Å
O ×2; neighbours 3 Ti at 1.94–1.97 Å, 2 Sr at 3.14 Å
O ×2; neighbours 3 Ti at 1.84–2.27 Å
O ×2; neighbours 3 Ti at 1.94–2.02 Å, 2 Sr at 2.97 Å
O ×4; neighbours 2 Ti at 1.71–2.03 Å
O ×4; neighbours 2 Ti at 1.83–1.93 Å, 1 Sr at 2.48 Å
O ×4; neighbours 3 Ti at 1.91–2.17 Å, 2 Sr at 2.81–2.98 Å
O ×4; neighbours 2 Ti at 1.83–1.93 Å, 1 Sr at 2.49 Å
O ×2; neighbours 1 Ti at 1.75 Å, 4 Sr at 2.77–3.04 Å
O ×2; neighbours 5 Ti at 2.01–2.18 Å
O ×2; neighbours 1 Ti at 1.76 Å, 4 Sr at 2.88–2.92 Å
Volume 111.3 Å³ per formula unit, formation energy -25.65 eV per formula unit

SrTi2O5
Space group P1 (No. 1), 32 atoms in the conventional cell
Cell: a = 7.227 Å, b = 8.342 Å, c = 8.985 Å, α = 116.64 °, β = 96.08 °, γ = 90.17 °
Sr ×1; neighbours 9 O at 2.44–3.35 Å
Sr ×1; neighbours 8 O at 2.41–3.16 Å
Sr ×1; neighbours 7 O at 2.47–2.90 Å
Sr ×1; neighbours 9 O at 2.46–3.04 Å
Ti ×1; neighbours 6 O at 1.72–2.49 Å
Ti ×1; neighbours 5 O at 1.76–2.67 Å
Ti ×1; neighbours 5 O at 1.74–2.12 Å
Ti ×1; neighbours 6 O at 1.74–2.23 Å
Ti ×1; neighbours 5 O at 1.79–2.10 Å
Ti ×1; neighbours 5 O at 1.75–2.04 Å
Ti ×1; neighbours 5 O at 1.69–2.06 Å
Ti ×1; neighbours 5 O at 1.70–2.02 Å
O ×1; neighbours 1 Ti at 1.70 Å, 2 Sr at 2.47–2.70 Å
O ×1; neighbours 3 Ti at 1.87–2.12 Å, 1 Sr at 2.68 Å
O ×1; neighbours 1 Ti at 1.72 Å, 3 Sr at 2.48–3.35 Å
O ×1; neighbours 2 Ti at 1.83–1.97 Å, 2 Sr at 2.63–2.71 Å
O ×1; neighbours 3 Ti at 1.93–2.67 Å, 2 Sr at 2.72–2.76 Å
O ×1; neighbours 3 Ti at 1.75–2.49 Å
O ×1; neighbours 2 Ti at 1.80–2.01 Å, 2 Sr at 2.50–2.64 Å
O ×1; neighbours 3 Ti at 1.83–2.23 Å
O ×1; neighbours 3 Ti at 1.89–2.02 Å
O ×1; neighbours 1 Ti at 1.74 Å, 3 Sr at 2.51–2.93 Å
O ×1; neighbours 2 Ti at 1.85–1.93 Å, 2 Sr at 2.51–2.69 Å
O ×1; neighbours 2 Ti at 1.86–1.91 Å, 2 Sr at 2.51–2.82 Å
O ×1; neighbours 2 Ti at 1.86–1.90 Å, 2 Sr at 2.57–3.04 Å
O ×1; neighbours 1 Ti at 1.69 Å, 1 Sr at 2.41 Å
O ×1; neighbours 1 Ti at 1.74 Å, 4 Sr at 2.70–3.16 Å
O ×1; neighbours 3 Ti at 1.94–2.23 Å, 2 Sr at 2.49–2.89 Å
O ×1; neighbours 1 Ti at 1.76 Å, 3 Sr at 2.46–2.90 Å
O ×1; neighbours 2 Ti at 1.79–2.03 Å, 1 Sr at 2.44 Å
O ×1; neighbours 3 Ti at 1.95–2.10 Å, 1 Sr at 2.78 Å
O ×1; neighbours 3 Ti at 1.86–2.06 Å
Volume 120.2 Å³ per formula unit, formation energy -25.73 eV per formula unit

SrTiO3
Space group R-3 (No. 148), 30 atoms in the conventional cell
Cell: a = 5.357 Å, c = 15.768 Å
Sr ×6; neighbours 9 O at 2.41–3.27 Å
Ti ×6; neighbours 6 O at 1.89–2.08 Å
O ×18; neighbours 2 Ti at 1.89–2.08 Å, 3 Sr at 2.41–3.27 Å
Volume 65.3 Å³ per formula unit, formation energy -16.69 eV per formula unit

Sr2YTi2O7
Space group Ima2 (No. 46), 48 atoms in the conventional cell
Cell: a = 25.424 Å, b = 5.208 Å, c = 5.411 Å
Sr ×8; neighbours 6 O at 2.30–3.14 Å
Y ×4; neighbours 8 O at 2.34–2.39 Å
Ti ×8; neighbours 5 O at 1.78–1.96 Å
O ×4; neighbours 4 Sr at 2.30–2.51 Å
O ×8; neighbours 2 Ti at 1.95 Å, 2 Y at 2.34 Å
O ×8; neighbours 2 Ti at 1.95 Å, 2 Y at 2.38 Å
O ×8; neighbours 1 Ti at 1.78 Å, 4 Sr at 2.55–3.14 Å
Volume 179.1 Å³ per formula unit, formation energy -38.59 eV per formula unit

Sr2Y2Ti2O7
Space group Ima2 (No. 46), 52 atoms in the conventional cell
Cell: a = 24.154 Å, b = 5.523 Å, c = 5.476 Å
Sr ×8; neighbours 9 O at 2.55–3.07 Å
Y ×4; neighbours 8 O at 2.46–2.51 Å
Y ×4; neighbours 4 O at 2.14–2.23 Å
Ti ×8; neighbours 5 O at 1.95–2.56 Å, 1 Ti at 2.85 Å
O ×4; neighbours 2 Y at 2.20–2.23 Å, 2 Sr at 2.62 Å
O ×8; neighbours 2 Ti at 1.95 Å, 2 Y at 2.46–2.49 Å, 2 Sr at 2.69–2.72 Å
O ×8; neighbours 2 Ti at 1.95 Å, 2 Y at 2.49 Å, 2 Sr at 2.73–2.80 Å
O ×8; neighbours 1 Y at 2.14 Å, 4 Sr at 2.55–3.07 Å, 1 Ti at 2.56 Å
Volume 182.7 Å³ per formula unit, formation energy -41.53 eV per formula unit

* * *

Relaxed crystal structures (±0.7 kcal/mol per atom)

### Sr4ZrTi3O12
Space group P4/mmm (No. 123), 20 atoms in the conventional cell
Cell: a = 3.965 Å, c = 15.746 Å
Sr ×2 at 0.0000 0.0000 0.8647
Sr ×2 at 0.0000 0.0000 0.6217
Zr ×1 at 0.5000 0.5000 0.0000
Ti ×2 at 0.5000 0.5000 0.7448
Ti ×1 at 0.5000 0.5000 0.5000
O ×2 at 0.0000 0.5000 0.0000
O ×4 at 0.0000 0.5000 0.7446
O ×2 at 0.0000 0.5000 0.5000
O ×2 at 0.5000 0.5000 0.8661
O ×2 at 0.5000 0.5000 0.6221
Volume 247.5 Å³ per formula unit, formation energy -1610 kcal/mol

### Sr5ZrTi4O15
Space group R-3m (No. 166), 75 atoms in the conventional cell
Cell: a = 5.561 Å, c = 34.147 Å
Sr ×6 at 0.3333 0.6667 0.5647
Sr ×3 at 0.0000 0.0000 0.5000
Sr ×6 at 0.6667 0.3333 0.6309
Zr ×3 at 0.3333 0.6667 0.6667
Ti ×6 at 0.0000 0.0000 0.4018
Ti ×6 at 0.3333 0.6667 0.4671
O ×18 at 0.3348 0.1674 0.5655
O ×9 at 0.0000 0.5000 0.5000
O ×18 at 0.6765 0.8383 0.6312
Volume 304.9 Å³ per formula unit, formation energy -2018 kcal/mol

### Sr5ZrTi4O15
Space group Cmmm (No. 65), 50 atoms in the conventional cell
Cell: a = 5.557 Å, b = 27.809 Å, c = 3.954 Å
Sr ×4 at 0.0000 0.1045 0.0000
Sr ×4 at 0.0000 0.2992 0.0000
Sr ×2 at 0.5000 0.0000 0.0000
Zr ×2 at 0.0000 0.0000 0.5000
Ti ×4 at 0.0000 0.3975 0.5000
Ti ×4 at 0.5000 0.2990 0.5000
O ×8 at 0.7528 0.1516 0.5000
O ×4 at 0.2500 0.2500 0.5000
O ×8 at 0.2602 0.0528 0.5000
O ×4 at 0.0000 0.2010 0.0000
O ×4 at 0.0000 0.3962 0.0000
O ×2 at 0.5000 0.5000 0.0000
Volume 305.6 Å³ per formula unit, formation energy -2013 kcal/mol

### Sr3ZrTi2O9
Space group C2 (No. 5), 60 atoms in the conventional cell
Cell: a = 24.404 Å, b = 5.608 Å, c = 5.605 Å, β = 103.28 °
Sr ×4 at 0.5804 0.9842 0.0796
Sr ×4 at 0.9197 0.9859 0.4191
Sr ×4 at 0.7502 0.5184 0.7528
Zr ×4 at 0.6666 0.0024 0.6654
Ti ×2 at 0.5000 0.9759 0.5000
Ti ×4 at 0.6641 0.5015 0.1649
Ti ×2 at 0.0000 0.9762 0.0000
O ×4 at 0.9202 0.5120 0.3804
O ×4 at 0.7529 0.9962 0.7100
O ×4 at 0.5818 0.5085 0.0430
O ×4 at 0.9938 0.7550 0.7481
O ×4 at 0.8278 0.2778 0.0371
O ×4 at 0.6579 0.7105 0.4334
O ×4 at 0.5061 0.7537 0.2591
O ×4 at 0.8418 0.7244 0.6357
O ×4 at 0.6725 0.2939 0.8962
Volume 186.6 Å³ per formula unit, formation energy -1220 kcal/mol

### Sr4ZrTi3O12
Space group Pmm2 (No. 25), 20 atoms in the conventional cell
Cell: a = 5.562 Å, b = 11.134 Å, c = 4.018 Å
Sr ×1 at 0.0000 0.0000 0.4741
Sr ×2 at 0.5000 0.2414 0.4786
Sr ×1 at 0.0000 0.5000 0.4845
Zr ×1 at 0.5000 0.5000 0.9997
Ti ×2 at 0.0000 0.7555 0.9702
Ti ×1 at 0.5000 0.0000 0.9738
O ×4 at 0.7483 0.8774 0.0153
O ×4 at 0.7605 0.3684 0.0141
O ×2 at 0.0000 0.7579 0.5163
O ×1 at 0.5000 0.0000 0.5164
O ×1 at 0.5000 0.5000 0.5039
Volume 248.8 Å³ per formula unit, formation energy -1615 kcal/mol

### SrTmO3
Space group Pm-3m (No. 221), 5 atoms in the conventional cell
Cell: a = 4.201 Å
Sr ×1 at 0.0000 0.0000 0.0000
Tm ×1 at 0.5000 0.5000 0.5000
O ×3 at 0.5000 0.5000 0.0000
Volume 74.2 Å³ per formula unit, formation energy -342 kcal/mol
Same arrangement of atoms: AcAlO3, CsAuBr3, KNiF3, ErGaO3